Crystal structures of Y5Si4 (calculated, from a machine-learned potential, ±1.4 kcal/mol)

A) P2_1/c, 205.9 Å³ per formula unit, energy above the lowest 0.4 kcal/mol
   Y: 6 to 7 Si at 2.82–3.70 Å, 8 to 11 Y at 3.36–4.42 Å
   Si: 0 to 1 Si at 2.48–2.54 Å, 8 Y at 2.82–3.70 Å

B) Pnma, 204.7 Å³ per formula unit, energy above the lowest 0.0 kcal/mol
   Y: 6 to 7 Si at 2.84–3.59 Å, 8 to 11 Y at 3.38–4.45 Å
   Si: 1 Si at 2.52 Å, 8 Y at 2.84–3.59 Å

Isostructural YT2Si2, T = Fe, Ru and Os, I4/mmm (No. 139) (±0.05 eV per atom)

compound,a (Å),c (Å),volume per formula unit (Å³),T–Si distance (Å),formation energy from the elements (eV per formula unit)
YFe2Si2,3.940,9.664,75.0,2.29,-3.20
YRu2Si2,4.153,9.474,81.7,2.36,-4.50
YOs2Si2,4.136,9.622,82.3,2.38,-3.48

Crystal structures of YSi2 (±1.9 kJ/mol)

A) P6/mmm, 56.3 Å³ per formula unit, energy above the lowest 5.5 kJ/mol; a = 4.070 Å, c = 3.923 Å
   Y (0.000, 0.000, 0.000): 12 Si at 3.06 Å, 8 Y at 3.92–4.07 Å
   Si (0.333, 0.667, 0.500): 3 Si at 2.35 Å, 6 Y at 3.06 Å
B) I4_1/amd, 56.5 Å³ per formula unit, energy above the lowest 0.0 kJ/mol; a = 3.916 Å, c = 14.743 Å; origin choice 2
   Y (0.000, 0.750, 0.125): 12 Si at 3.02–3.16 Å, 8 Y at 3.92–4.17 Å
   Si (0.500, 0.250, 0.206): 3 Si at 2.34–2.40 Å, 6 Y at 3.02–3.16 Å
C) Cmmm, 56.9 Å³ per formula unit, energy above the lowest 2.6 kJ/mol; a = 3.838 Å, b = 7.494 Å, c = 3.954 Å
   Y (0.000, 0.500, 0.500): 12 Si at 3.01–3.22 Å, 8 Y at 3.84–4.21 Å
   Si (0.500, 0.339, 0.000): 3 Si at 2.34–2.41 Å, 6 Y at 3.01–3.22 Å

Crystal structures of Mg14YSi (±10 kJ/mol)

A) P-6m2, 361.3 Å³ per formula unit, energy above the lowest 51.1 kJ/mol
   Y: 12 Mg at 3.20–3.23 Å
   Mg: 10 to 12 Mg at 3.07–3.33 Å, 0 to 2 Y at 3.20–3.23 Å, 0 to 1 Si at 3.01 Å
   Si: 6 Mg at 3.01 Å

B) Amm2, 358.9 Å³ per formula unit, energy above the lowest 0.0 kJ/mol
   Y: 2 Si at 3.09 Å, 10 Mg at 3.18–3.22 Å
   Mg: 8 to 12 Mg at 2.98–3.35 Å, 0 to 1 Si at 2.96–3.14 Å, 0 to 2 Y at 3.18–3.22 Å
   Si: 8 Mg at 2.96–3.14 Å, 2 Y at 3.09 Å

Isostructural YQ2Si2, Q = Co, Rh and Ir, I4/mmm (No. 139) (±0.05 eV/atom)

compound,a (Å),c (Å),formation energy (eV/atom)
YCo2Si2,3.871,9.746,-0.830
YRh2Si2,4.020,9.898,-1.145
YIr2Si2,4.042,9.877,-1.086

Crystal structures of Mg6YSiO8 (±2 kcal/mol)

1) Cm, 183.1 Å³ per formula unit, energy above the lowest 8.4 kcal/mol; a = 5.864 Å, b = 5.894 Å, c = 10.598 Å, β = 91.7 °
   Y: 5 O at 2.18–2.32 Å
   Mg: 5 to 6 O at 2.00–2.45 Å
   Si: 3 O at 1.69–1.80 Å
   O: 0 to 2 Y at 2.18–2.32 Å, 3 to 6 Mg at 2.00–2.45 Å, 0 to 1 Si at 1.69–1.80 Å
2) P1, 174.3 Å³ per formula unit, energy above the lowest 0.0 kcal/mol; a = 4.118 Å, b = 4.292 Å, c = 9.882 Å, α = 93.4 °, β = 90.2 °, γ = 90.7 °
   Y: 6 O at 2.22–2.95 Å, 1 Si at 2.71 Å
   Mg: 5 to 6 O at 2.01–2.43 Å
   Si: 2 O at 1.63–1.69 Å, 1 Y at 2.71 Å
   O: 1 to 6 Mg at 2.01–2.43 Å, 0 to 2 Y at 2.22–2.95 Å, 0 to 1 Si at 1.63–1.69 Å

Crystal structures of Na3YSi6O15 (±4 kcal/mol)

1) Cmce, 337.1 Å³ per formula unit, relative energy 7.1 kcal/mol; a = 14.583 Å, b = 17.604 Å, c = 10.504 Å
   Na: 5 to 6 O at 2.22–2.96 Å
   Y: 6 O at 2.20–2.27 Å
   Si: 4 O at 1.57–1.65 Å
   O: 1 to 2 Si at 1.57–1.65 Å, 0 to 1 Y at 2.20–2.27 Å, 0 to 2 Na at 2.22–2.96 Å

2) C2/m, 330.4 Å³ per formula unit, relative energy 0.0 kcal/mol; a = 18.391 Å, b = 8.325 Å, c = 10.403 Å, β = 123.9 °
   Na: 5 to 6 O at 2.25–2.55 Å
   Y: 6 O at 2.22–2.25 Å
   Si: 4 O at 1.57–1.66 Å
   O: 1 to 2 Si at 1.57–1.66 Å, 0 to 2 Na at 2.25–2.55 Å, 0 to 1 Y at 2.22–2.25 Å

Isostructural YXSi, X = Co, Rh and Ir, Pnma (No. 62) (±5 kJ/mol per atom)

YCoSi: a 6.810 Å; b 4.125 Å; c 7.174 Å; X–Si distance 2.39 Å; formation energy from the elements -220 kJ/mol. YRhSi: a 6.835 Å; b 4.192 Å; c 7.410 Å; X–Si distance 2.46 Å; formation energy from the elements -313 kJ/mol. YIrSi: a 6.787 Å; b 4.177 Å; c 7.459 Å; X–Si distance 2.45 Å; formation energy from the elements -314 kJ/mol.